Relaxed crystal structures (computed, from a machine-learned potential, ±3 kJ/mol per atom)

### Tl4MgAl4O12
Space group Pm (No. 6), 21 atoms in the conventional cell
Cell: a = 5.555 Å, b = 7.717 Å, c = 5.880 Å, β = 107.83 °
Mg ×1 at 0.1857 0.0000 0.7831
Al ×2 at 0.0277 0.7216 0.4755
Al ×2 at 0.4328 0.7371 0.0637
Tl ×1 at 0.9299 0.5000 0.9793
Tl ×1 at 0.5016 0.5000 0.4937
Tl ×1 at 0.5495 0.0000 0.4705
Tl ×1 at 0.8671 0.0000 0.0329
O ×1 at 0.9397 0.0000 0.4620
O ×2 at 0.7707 0.2955 0.1731
O ×2 at 0.7972 0.6840 0.6546
O ×1 at 0.4830 0.0000 0.0720
O ×1 at 0.3471 0.5000 0.0733
O ×2 at 0.2932 0.7847 0.3083
O ×2 at 0.2813 0.7672 0.7552
O ×1 at 0.1158 0.5000 0.4478
Volume 239.9 Å³ per formula unit, formation energy -4153 kJ/mol

### AgCuInGaSe4
Space group I-4 (No. 82), 16 atoms in the conventional cell
Cell: a = 5.860 Å, c = 11.248 Å
In ×2 at 0.0000 0.5000 0.7500
Ga ×2 at 0.0000 0.0000 0.5000
Cu ×2 at 0.5000 0.0000 0.7500
Ag ×2 at 0.5000 0.5000 0.5000
Se ×8 at 0.2231 0.7540 0.3743
Volume 193.1 Å³ per formula unit, formation energy -448 kJ/mol